Crystal structures (computed, from a machine-learned potential, ±0.05 eV/atom)

Ni15Cu4Ga
Space group P4/mmm (No. 123), 20 atoms in the conventional cell
Cell: a = 3.525 Å, c = 17.569 Å
Ga ×1 at 0.0000 0.0000 0.0000; neighbours 12 Ni at 2.49 Å
Cu ×2 at 0.0000 0.0000 0.2012; neighbours 12 Ni at 2.48 Å
Cu ×2 at 0.0000 0.0000 0.4003; neighbours 12 Ni at 2.48 Å
Ni ×1 at 0.5000 0.5000 0.0000; neighbours 4 Ga at 2.49 Å, 8 Ni at 2.51 Å
Ni ×2 at 0.5000 0.5000 0.2011; neighbours 8 Ni at 2.48 Å, 4 Cu at 2.49 Å
Ni ×2 at 0.5000 0.5000 0.4005; neighbours 8 Ni at 2.48 Å, 4 Cu at 2.49 Å
Ni ×4 at 0.5000 0.0000 0.1014; neighbours 8 Ni at 2.48–2.51 Å, 2 Cu at 2.49 Å, 2 Ga at 2.51 Å
Ni ×4 at 0.5000 0.0000 0.3008; neighbours 4 Cu at 2.48 Å, 8 Ni at 2.48 Å
Ni ×2 at 0.5000 0.0000 0.5000; neighbours 8 Ni at 2.48 Å, 4 Cu at 2.48 Å
Volume 218.2 Å³ per formula unit, formation energy -0.027 eV/atom
Same arrangement of atoms: Pd15Tl4Pb

Li6Fe3P8O29
Space group P1 (No. 1), 92 atoms in the conventional cell
Cell: a = 9.795 Å, b = 9.800 Å, c = 13.528 Å, α = 90.46 °, β = 90.01 °, γ = 119.49 °
Li: neighbours 4 O at 1.83–2.23 Å
Fe: neighbours 6 O at 1.89–2.14 Å
P: neighbours 4 O at 1.47–1.63 Å
O: neighbours 1 to 2 P at 1.47–1.63 Å, 0 to 1 Fe at 1.89–2.14 Å, 0 to 2 Li at 1.83–2.23 Å
Volume 565.2 Å³ per formula unit, formation energy -2.282 eV/atom

NiTiO6F6
Space group P1 (No. 1), 14 atoms in the conventional cell
Cell: a = 5.050 Å, b = 5.460 Å, c = 7.070 Å, α = 108.83 °, β = 109.07 °, γ = 91.11 °
Ti ×1 at 0.9982 0.0050 0.0121; neighbours 6 F at 1.82–1.94 Å
Ni ×1 at 0.0088 0.5170 0.5102; neighbours 4 O at 1.78–1.89 Å, 2 F at 1.94–1.96 Å
O ×1 at 0.3468 0.6446 0.4966; neighbours 1 Ni at 1.87 Å
O ×1 at 0.5142 0.3929 0.8710; neighbours 1 O at 1.16 Å
O ×1 at 0.8234 0.7672 0.4392; neighbours 1 Ni at 1.78 Å
O ×1 at 0.6697 0.3800 0.5205; neighbours 1 Ni at 1.89 Å
O ×1 at 0.4625 0.5188 0.0174; neighbours 1 O at 1.16 Å
O ×1 at 0.1970 0.2572 0.5845; neighbours 1 Ni at 1.84 Å
F ×1 at 0.6234 0.8818 0.8534; neighbours 1 Ti at 1.84 Å
F ×1 at 0.0933 0.7186 0.8100; neighbours 1 Ti at 1.94 Å, 1 Ni at 1.94 Å
F ×1 at 0.9999 0.7957 0.1698; neighbours 1 Ti at 1.83 Å
F ×1 at 0.3696 0.1314 0.1676; neighbours 1 Ti at 1.82 Å
F ×1 at 0.9035 0.2941 0.2103; neighbours 1 Ti at 1.93 Å, 1 Ni at 1.96 Å
F ×1 at 0.9898 0.1958 0.8375; neighbours 1 Ti at 1.85 Å
Volume 172.7 Å³ per formula unit, formation energy -0.999 eV/atom

Rb3TlCl6
Space group P2_1/c (No. 14), 40 atoms in the conventional cell
Cell: a = 13.080 Å, b = 7.827 Å, c = 12.354 Å, β = 107.77 °
Rb ×4 at 0.8157 0.4354 0.7626; neighbours 8 Cl at 3.11–3.68 Å
Rb ×4 at 0.8185 0.9304 0.6167; neighbours 8 Cl at 3.23–3.50 Å
Rb ×4 at 0.5947 0.9493 0.8580; neighbours 9 Cl at 3.30–3.81 Å
Tl ×2 at 0.5000 0.5000 0.0000; neighbours 6 Cl at 2.52–2.65 Å
Tl ×2 at 0.0000 0.5000 0.5000; neighbours 6 Cl at 2.55–2.59 Å
Cl ×4 at 0.6275 0.1878 0.6506; neighbours 1 Tl at 2.55 Å, 4 Rb at 3.11–3.53 Å
Cl ×4 at 0.8485 0.2995 0.5072; neighbours 1 Tl at 2.55 Å, 4 Rb at 3.26–3.81 Å
Cl ×4 at 0.3776 0.0006 0.6224; neighbours 1 Tl at 2.52 Å, 4 Rb at 3.30–3.53 Å
Cl ×4 at 0.0012 0.6388 0.6909; neighbours 1 Tl at 2.59 Å, 4 Rb at 3.23–3.26 Å
Cl ×4 at 0.8492 0.7919 0.8940; neighbours 1 Tl at 2.58 Å, 4 Rb at 3.19–3.50 Å
Cl ×4 at 0.5982 0.7761 0.1062; neighbours 1 Tl at 2.65 Å, 5 Rb at 3.27–3.68 Å
Volume 301.1 Å³ per formula unit, formation energy -1.756 eV/atom

* * *

Crystal structures (±0.05 eV per atom)

### Rh2ZnGe
Space group Fm-3m (No. 225), 16 atoms in the conventional cell
Cell: a = 5.972 Å
Zn ×4 at 0.5000 0.0000 0.5000; neighbours 8 Rh at 2.59 Å, 6 Ge at 2.99 Å
Ge ×4 at 0.5000 0.0000 0.0000; neighbours 8 Rh at 2.59 Å, 6 Zn at 2.99 Å
Rh ×8 at 0.7500 0.2500 0.7500; neighbours 4 Ge at 2.59 Å, 4 Zn at 2.59 Å, 6 Rh at 2.99 Å
Volume 53.3 Å³ per formula unit, formation energy -2.27 eV per formula unit

### Ba2CaCuBi2F14
Space group C2/c (No. 15), 80 atoms in the conventional cell
Cell: a = 13.884 Å, b = 5.383 Å, c = 16.463 Å, β = 91.58 °
Ba ×8 at 0.3134 0.5800 0.1163; neighbours 9 F at 2.57–2.91 Å
Ca ×4 at 0.0000 0.5312 0.2500; neighbours 8 F at 2.23–2.51 Å
Cu ×4 at 0.5000 0.0000 0.5000; neighbours 6 F at 1.89–2.36 Å
Bi ×8 at 0.3994 0.5209 0.3784; neighbours 7 F at 2.15–2.56 Å
F ×8 at 0.0343 0.1385 0.8272; neighbours 1 Ca at 2.23 Å, 1 Bi at 2.24 Å, 1 Ba at 2.57 Å
F ×8 at 0.3555 0.7846 0.9687; neighbours 1 Bi at 2.31 Å, 1 Cu at 2.36 Å, 2 Ba at 2.74–2.79 Å
F ×8 at 0.2555 0.0995 0.1138; neighbours 1 Bi at 2.20 Å, 2 Ba at 2.71–2.91 Å
F ×8 at 0.4798 0.8799 0.1120; neighbours 1 Cu at 1.98 Å, 1 Ca at 2.42 Å, 1 Bi at 2.56 Å, 1 Ba at 2.82 Å
F ×8 at 0.3487 0.2181 0.3039; neighbours 1 Bi at 2.15 Å, 1 Ca at 2.51 Å, 1 Ba at 2.74 Å
F ×8 at 0.3819 0.7343 0.2622; neighbours 1 Bi at 2.24 Å, 1 Ca at 2.30 Å, 1 Ba at 2.69 Å
F ×8 at 0.0718 0.7934 0.4842; neighbours 1 Cu at 1.89 Å, 1 Bi at 2.50 Å, 1 Ba at 2.79 Å
Volume 307.5 Å³ per formula unit, formation energy -62.02 eV per formula unit

### MgPm2
Space group I4/mmm (No. 139), 6 atoms in the conventional cell
Cell: a = 3.722 Å, c = 12.917 Å
Pm ×4 at 0.0000 0.0000 0.6570; neighbours 4 Mg at 3.32 Å, 9 Pm at 3.56–4.06 Å
Mg ×2 at 0.5000 0.5000 0.5000; neighbours 8 Pm at 3.32 Å
Volume 89.5 Å³ per formula unit, formation energy -0.19 eV per formula unit

### MgSm2S4
Space group I-42d (No. 122), 28 atoms in the conventional cell
Cell: a = 8.174 Å, c = 8.613 Å
Sm ×8 at 0.2500 0.1292 0.3750; neighbours 8 S at 2.72–3.09 Å
Mg ×4 at 0.0000 0.5000 0.2500; neighbours 4 S at 2.60 Å
S ×16 at 0.3045 0.0690 0.0586; neighbours 1 Mg at 2.60 Å, 4 Sm at 2.72–3.09 Å
Volume 143.9 Å³ per formula unit, formation energy -14.85 eV per formula unit

### SmRuSi
Space group P4/nmm (No. 129), 6 atoms in the conventional cell, origin choice 2
Cell: a = 4.197 Å, c = 6.648 Å
Sm ×2 at 0.7500 0.7500 0.6775; neighbours 4 Ru at 3.00 Å, 6 Si at 3.11–3.35 Å, 8 Sm at 3.79–4.20 Å
Si ×2 at 0.7500 0.7500 0.1817; neighbours 4 Ru at 2.42 Å, 6 Sm at 3.11–3.35 Å
Ru ×2 at 0.2500 0.7500 0.0000; neighbours 4 Si at 2.42 Å, 4 Ru at 2.97 Å, 4 Sm at 3.00 Å
Volume 58.6 Å³ per formula unit, formation energy -2.40 eV per formula unit

### Si3O7
Space group P1 (No. 1), 20 atoms in the conventional cell
Cell: a = 6.526 Å, b = 6.832 Å, c = 7.440 Å, α = 66.93 °, β = 76.84 °, γ = 79.55 °
Si ×1 at 0.9755 0.4463 0.7872; neighbours 4 O at 1.59–1.66 Å
Si ×1 at 0.7850 0.6907 0.0622; neighbours 4 O at 1.60–1.67 Å
Si ×1 at 0.1014 0.8836 0.4857; neighbours 4 O at 1.60–1.62 Å
Si ×1 at 0.7423 0.0909 0.6586; neighbours 4 O at 1.59–1.65 Å
Si ×1 at 0.2797 0.0662 0.7391; neighbours 4 O at 1.60 Å
Si ×1 at 0.3061 0.7406 0.1540; neighbours 4 O at 1.59–1.68 Å
O ×1 at 0.1215 0.2246 0.8317; neighbours 2 Si at 1.59 Å
O ×1 at 0.2113 0.0116 0.5725; neighbours 2 Si at 1.60 Å
O ×1 at 0.1079 0.6326 0.6211; neighbours 2 Si at 1.60 Å
O ×1 at 0.8571 0.9873 0.4953; neighbours 2 Si at 1.61 Å
O ×1 at 0.5001 0.1660 0.6443; neighbours 2 Si at 1.59 Å
O ×1 at 0.1343 0.5572 0.2311; neighbours 1 O at 1.49 Å, 1 Si at 1.68 Å
O ×1 at 0.9327 0.7004 0.2141; neighbours 1 O at 1.49 Å, 1 Si at 1.67 Å
O ×1 at 0.8882 0.5025 0.9829; neighbours 2 Si at 1.60 Å
O ×1 at 0.5475 0.6444 0.1844; neighbours 2 Si at 1.62 Å
O ×1 at 0.2248 0.9065 0.2667; neighbours 2 Si at 1.60 Å
O ×1 at 0.7565 0.4184 0.7262; neighbours 1 O at 1.48 Å, 1 Si at 1.66 Å
O ×1 at 0.7763 0.9218 0.8791; neighbours 2 Si at 1.63 Å
O ×1 at 0.3127 0.8460 0.9201; neighbours 2 Si at 1.59 Å
O ×1 at 0.8542 0.3147 0.5818; neighbours 1 O at 1.48 Å, 1 Si at 1.65 Å
Volume 147.8 Å³ per formula unit, formation energy -26.46 eV per formula unit

### Ag3BiO3
Space group I4_1 (No. 80), 112 atoms in the conventional cell
Cell: a = 14.170 Å, c = 8.741 Å
Ag ×8 at 0.3513 0.2175 0.6118; neighbours 2 O at 2.12 Å
Ag ×8 at 0.4464 0.9097 0.1521; neighbours 3 O at 2.15–2.48 Å
Ag ×8 at 0.0819 0.4389 0.3409; neighbours 3 O at 2.12–2.66 Å
Ag ×8 at 0.6444 0.3025 0.1334; neighbours 2 O at 2.11 Å
Ag ×8 at 0.7726 0.4999 0.1166; neighbours 2 O at 2.12 Å
Ag ×8 at 0.4748 0.0893 0.4833; neighbours 2 O at 2.13 Å, 1 Ag at 2.63 Å
Bi ×8 at 0.7778 0.5982 0.7489; neighbours 5 O at 2.05–2.62 Å
Bi ×8 at 0.7301 0.4006 0.4912; neighbours 5 O at 2.06–2.57 Å
O ×8 at 0.4583 0.2957 0.7264; neighbours 2 Ag at 2.12 Å, 2 Bi at 2.21–2.53 Å
O ×8 at 0.7539 0.3748 0.2474; neighbours 2 Ag at 2.11–2.13 Å, 2 Bi at 2.19–2.56 Å
O ×8 at 0.7573 0.6277 0.9929; neighbours 2 Ag at 2.12 Å, 2 Bi at 2.19–2.62 Å
O ×8 at 0.5433 0.2174 0.0198; neighbours 2 Ag at 2.12–2.15 Å, 2 Bi at 2.19–2.57 Å
O ×8 at 0.4624 0.4073 0.0315; neighbours 1 Bi at 2.05 Å, 3 Ag at 2.14–2.48 Å
O ×8 at 0.6009 0.4627 0.4540; neighbours 1 Bi at 2.06 Å, 3 Ag at 2.13–2.66 Å
Volume 109.7 Å³ per formula unit, formation energy -3.63 eV per formula unit

### Li4Mn5WP6O24
Space group P1 (No. 1), 40 atoms in the conventional cell
Cell: a = 8.302 Å, b = 8.494 Å, c = 8.581 Å, α = 119.20 °, β = 90.30 °, γ = 116.86 °
Li ×1 at 0.7609 0.8971 0.6339; neighbours 5 O at 1.94–2.19 Å
Li ×1 at 0.1899 0.1394 0.4000; neighbours 4 O at 1.91–2.13 Å
Li ×1 at 0.2416 0.5181 0.1069; neighbours 4 O at 1.95–1.98 Å
Li ×1 at 0.1963 0.8154 0.7116; neighbours 4 O at 1.94–2.13 Å
Mn ×1 at 0.9232 0.8652 0.9755; neighbours 5 O at 2.07–2.25 Å
Mn ×1 at 0.9685 0.3375 0.6880; neighbours 5 O at 2.07–2.34 Å
Mn ×1 at 0.5101 0.0175 0.5028; neighbours 6 O at 2.12–2.38 Å
Mn ×1 at 0.5210 0.6945 0.8481; neighbours 6 O at 2.08–2.42 Å
Mn ×1 at 0.0120 0.6656 0.3239; neighbours 6 O at 2.04–2.67 Å
P ×1 at 0.7348 0.4732 0.5476; neighbours 4 O at 1.52–1.54 Å
P ×1 at 0.7477 0.7833 0.2483; neighbours 4 O at 1.51–1.55 Å
P ×1 at 0.7866 0.1935 0.9580; neighbours 4 O at 1.52–1.55 Å
P ×1 at 0.2234 0.8111 0.0406; neighbours 4 O at 1.51–1.59 Å
P ×1 at 0.2505 0.2154 0.7584; neighbours 4 O at 1.52–1.58 Å
P ×1 at 0.3063 0.5541 0.4625; neighbours 4 O at 1.51–1.57 Å
W ×1 at 0.4536 0.2820 0.1353; neighbours 6 O at 1.97–2.13 Å
O ×1 at 0.9619 0.8758 0.3070; neighbours 1 P at 1.54 Å, 1 Li at 1.91 Å, 1 Mn at 2.07 Å
O ×1 at 0.9726 0.3985 0.0896; neighbours 1 P at 1.52 Å, 1 Li at 1.96 Å, 1 Mn at 2.04 Å
O ×1 at 0.9136 0.6388 0.5419; neighbours 1 P at 1.54 Å, 1 Mn at 2.12 Å, 1 Li at 2.13 Å
O ×1 at 0.7051 0.5836 0.7374; neighbours 1 P at 1.52 Å, 2 Mn at 2.11–2.14 Å
O ×1 at 0.5619 0.3749 0.3913; neighbours 1 P at 1.54 Å, 1 W at 1.98 Å
O ×1 at 0.7498 0.2874 0.5182; neighbours 1 P at 1.54 Å, 2 Mn at 2.07–2.19 Å
O ×1 at 0.7107 0.8267 0.1036; neighbours 1 P at 1.52 Å, 2 Mn at 2.07–2.12 Å
O ×1 at 0.6746 0.8764 0.4100; neighbours 1 P at 1.51 Å, 1 Li at 1.94 Å, 1 Mn at 2.12 Å
O ×1 at 0.3324 0.7995 0.8983; neighbours 1 P at 1.51 Å, 1 Li at 2.05 Å, 1 Mn at 2.08 Å
O ×1 at 0.7293 0.1723 0.7752; neighbours 1 P at 1.54 Å, 1 Li at 2.19 Å, 2 Mn at 2.24–2.30 Å
O ×1 at 0.2230 0.0244 0.1274; neighbours 1 P at 1.59 Å, 1 Li at 2.13 Å, 1 W at 2.13 Å, 1 Mn at 2.22 Å
O ×1 at 0.3454 0.4540 0.8917; neighbours 1 P at 1.52 Å, 1 Li at 1.98 Å, 1 Mn at 2.12 Å
O ×1 at 0.6653 0.5452 0.1631; neighbours 1 P at 1.55 Å, 1 W at 2.02 Å, 1 Mn at 2.67 Å
O ×1 at 0.8069 0.0046 0.9078; neighbours 1 P at 1.54 Å, 1 Li at 2.02 Å, 2 Mn at 2.09–2.42 Å
O ×1 at 0.2952 0.8043 0.1994; neighbours 1 P at 1.52 Å, 1 Li at 1.97 Å, 2 Mn at 2.38–2.61 Å
O ×1 at 0.6294 0.1822 0.0554; neighbours 1 P at 1.55 Å, 1 W at 1.97 Å
O ×1 at 0.3294 0.1426 0.5930; neighbours 1 P at 1.53 Å, 1 Li at 2.00 Å, 1 Mn at 2.15 Å
O ×1 at 0.2805 0.1267 0.8739; neighbours 1 P at 1.58 Å, 1 Li at 2.04 Å, 1 W at 2.05 Å
O ×1 at 0.2548 0.7149 0.4759; neighbours 1 P at 1.56 Å, 1 Li at 1.94 Å, 2 Mn at 2.15–2.38 Å
O ×1 at 0.4985 0.6867 0.6006; neighbours 1 P at 1.51 Å, 1 Li at 2.00 Å, 1 Mn at 2.10 Å
O ×1 at 0.3124 0.4329 0.2562; neighbours 1 P at 1.57 Å, 1 Li at 1.95 Å, 1 W at 2.04 Å
O ×1 at 0.1631 0.3946 0.5010; neighbours 1 P at 1.53 Å, 1 Li at 2.03 Å, 1 Mn at 2.34 Å
O ×1 at 0.0168 0.6382 0.9272; neighbours 1 P at 1.54 Å, 2 Mn at 2.20–2.25 Å
O ×1 at 0.0410 0.1289 0.6905; neighbours 1 P at 1.52 Å, 1 Li at 2.11 Å, 1 Mn at 2.12 Å
Volume 450.9 Å³ per formula unit, formation energy -97.88 eV per formula unit